Crystal structures (calculated, machine-learned potential, ±1.2 kcal/mol per atom)

### SmPd3
Space group Pm-3m (No. 221), 4 atoms in the conventional cell
Cell: a = 4.092 Å
Sm ×1 at 0.5000 0.5000 0.5000; neighbours 12 Pd at 2.89 Å, 6 Sm at 4.09 Å
Pd ×3 at 0.5000 0.0000 0.0000; neighbours 4 Sm at 2.89 Å, 8 Pd at 2.89 Å
Volume 68.5 Å³ per formula unit, formation energy -82 kcal/mol
Same arrangement of atoms: UPb3, NbIr3, LuPd3, PrIn3

### SmPd2
Space group I4/mmm (No. 139), 6 atoms in the conventional cell
Cell: a = 3.873 Å, c = 8.594 Å
Sm ×2 at 0.5000 0.5000 0.5000; neighbours 8 Pd at 2.89 Å, 4 Sm at 3.87 Å
Pd ×4 at 0.5000 0.0000 0.7500; neighbours 4 Pd at 2.74 Å, 4 Sm at 2.89 Å
Volume 64.4 Å³ per formula unit, formation energy -39 kcal/mol
Same arrangement of atoms: LaPd2, PrPd2, ErPd2, HoPd2

### Sm3Pd
Space group Immm (No. 71), 8 atoms in the conventional cell
Cell: a = 3.687 Å, b = 5.379 Å, c = 10.882 Å
Sm ×4 at 0.5000 0.0000 0.2947; neighbours 4 Pd at 2.90–4.19 Å, 11 Sm at 3.40–4.47 Å
Sm ×2 at 0.0000 0.0000 0.0000; neighbours 4 Pd at 3.26 Å, 10 Sm at 3.50–3.70 Å
Pd ×2 at 0.5000 0.5000 0.0000; neighbours 12 Sm at 2.90–4.19 Å
Volume 107.9 Å³ per formula unit, formation energy -35 kcal/mol